# Relaxed crystal structures (calculated, ±1.2 kcal/mol per atom)

### BaEuO2
Space group R-3m (No. 166), 12 atoms in the conventional cell
Cell: a = 3.739 Å, c = 18.418 Å
Ba ×3 at 0.0000 0.0000 0.0000; neighbours 6 O at 2.72 Å
Eu ×3 at 0.3333 0.6667 0.1667; neighbours 6 O at 2.58 Å
O ×6 at 0.0000 0.0000 0.2435; neighbours 3 Eu at 2.58 Å, 3 Ba at 2.72 Å
Volume 74.3 Å³ per formula unit, formation energy -272 kcal/mol
Same arrangement of atoms: AgInSe2, CrTiN2, NaErSe2, Hg2TeSe

---

### U7Te12
Space group P-6 (No. 174), 19 atoms in the conventional cell
Cell: a = 12.377 Å, c = 4.214 Å
U ×3 at 0.0985 0.6107 0.5000; neighbours 8 Te at 3.09–3.29 Å, 5 U at 4.21–4.69 Å
U ×3 at 0.8245 0.7809 0.0000; neighbours 8 Te at 3.03–3.33 Å, 4 U at 4.21–4.31 Å
U ×1 at 0.6667 0.3333 0.5000; neighbours 9 Te at 3.11–3.38 Å, 5 U at 4.21–4.69 Å
Te ×3 at 0.6731 0.5879 0.5000; neighbours 4 U at 3.03–3.11 Å
Te ×3 at 0.0396 0.8420 0.5000; neighbours 5 U at 3.17–3.29 Å
Te ×3 at 0.1894 0.4699 0.0000; neighbours 5 U at 3.17–3.33 Å
Te ×3 at 0.6658 0.1198 0.0000; neighbours 5 U at 3.20–3.38 Å
Volume 559.1 Å³ per formula unit, formation energy -486 kcal/mol

---

### Nb2Co21B6
Space group Fm-3m (No. 225), 116 atoms in the conventional cell
Cell: a = 10.475 Å
Nb ×8 at 0.7500 0.2500 0.2500; neighbours 16 Co at 2.42–2.88 Å
Co ×4 at 0.0000 0.0000 0.0000; neighbours 12 Co at 2.51 Å
Co ×32 at 0.3834 0.3834 0.6166; neighbours 3 B at 2.07 Å, 1 Nb at 2.42 Å, 9 Co at 2.44–2.61 Å
Co ×48 at 0.6697 0.1697 0.5000; neighbours 2 B at 2.09 Å, 10 Co at 2.38–2.61 Å, 2 Nb at 2.88 Å
B ×24 at 0.0000 0.0000 0.7257; neighbours 8 Co at 2.07–2.09 Å
Volume 287.4 Å³ per formula unit, formation energy -162 kcal/mol
Same arrangement of atoms: Yb2Ni21B6, Ni21In2B6, Er2Ni21B6, W2Co21B6

---

### Mg14VNi
Space group P-6m2 (No. 187), 16 atoms in the conventional cell
Cell: a = 6.221 Å, c = 9.873 Å
Mg ×3 at 0.6633 0.8316 0.0000; neighbours 10 Mg at 3.02–3.14 Å, 2 Ni at 3.11 Å
Mg ×3 at 0.6718 0.8359 0.5000; neighbours 10 Mg at 3.04–3.16 Å, 2 V at 3.11 Å
Mg ×6 at 0.8255 0.1745 0.2424; neighbours 1 Ni at 2.94 Å, 10 Mg at 2.96–3.26 Å, 1 V at 3.07 Å
Mg ×2 at 0.3333 0.6667 0.2538; neighbours 12 Mg at 3.04–3.11 Å
V ×1 at 0.6667 0.3333 0.5000; neighbours 12 Mg at 3.07–3.11 Å
Ni ×1 at 0.6667 0.3333 0.0000; neighbours 12 Mg at 2.94–3.11 Å
Volume 330.9 Å³ per formula unit, formation energy 37 kcal/mol
Same arrangement of atoms: Mg14SiBi, KMg14W, Mg14GaSb, SrMg14Ga